## Reactions of solids, 0 K (calculated)

Ag2O + Na2O = 2 NaAgO   -20 ± 2 kcal/mol
As2O5 + 2 MgO = Mg2As2O7   -52 ± 4 kcal/mol
GeO2 + Lu2O3 = Lu2GeO5   -11 ± 3 kcal/mol


2 GeO2 + Al2O3 -> Al2Ge2O7   0.25 ± 0.18 eV
3 MoO3 + Cr2O3 -> Cr2Mo3O12   0.12 ± 0.3 eV


2 LiF + 3 CsF = Cs3Li2F5   0.37 ± 0.07 eV
Au2O3 + 3 Gd2O3 = 2 Gd3AuO6   -1.92 ± 0.3 eV
Rb2Te + Ce2Te3 = 2 RbCeTe2   -0.95 ± 0.2 eV